## Relaxed crystal structures (computed, ±0.05 eV per atom)

### Tb5Co19P12
Space group P-62m (No. 189), 36 atoms in the conventional cell
Cell: a = 11.996 Å, c = 3.665 Å
Tb ×2; neighbours 6 P at 2.81 Å, 12 Co at 2.99–3.52 Å, 2 Tb at 3.67 Å
Tb ×3; neighbours 8 P at 2.84–3.66 Å, 10 Co at 2.89–3.10 Å, 4 Tb at 3.67–3.87 Å
Co ×6; neighbours 4 P at 2.25–2.34 Å, 5 Co at 2.60–2.65 Å, 3 Tb at 2.98–3.00 Å
Co ×3; neighbours 5 P at 2.22–2.59 Å, 8 Co at 2.65–2.75 Å, 2 Tb at 3.52 Å
Co ×6; neighbours 4 P at 2.22–2.34 Å, 5 Co at 2.59–2.75 Å, 3 Tb at 2.99–3.10 Å
Co ×3; neighbours 4 P at 2.19–2.22 Å, 6 Co at 2.60–2.67 Å, 2 Tb at 3.01 Å
Co ×1; neighbours 3 P at 2.17 Å, 6 Tb at 2.89 Å
P ×3; neighbours 7 Co at 2.22–2.34 Å, 2 Tb at 2.84 Å
P ×6; neighbours 7 Co at 2.19–2.59 Å, 3 Tb at 2.81–3.66 Å
P ×3; neighbours 5 Co at 2.17–2.26 Å, 4 Tb at 2.87 Å
Volume 456.8 Å³ per formula unit, formation energy -32.58 eV per formula unit

### Tb2Co12P7
Space group P-6 (No. 174), 21 atoms in the conventional cell
Cell: a = 8.994 Å, c = 3.586 Å
Tb ×1; neighbours 9 P at 2.85–3.73 Å, 12 Co at 2.95–3.18 Å, 2 Tb at 3.59 Å
Tb ×1; neighbours 9 P at 2.82–3.73 Å, 12 Co at 2.92–3.40 Å, 2 Tb at 3.59 Å
Co ×3; neighbours 4 P at 2.24–2.29 Å, 5 Co at 2.51–2.72 Å, 3 Tb at 2.92–3.18 Å
Co ×3; neighbours 4 P at 2.25–2.31 Å, 5 Co at 2.56–2.61 Å, 3 Tb at 2.95–3.11 Å
Co ×3; neighbours 4 P at 2.14–2.27 Å, 7 Co at 2.51–2.68 Å, 1 Tb at 3.07 Å
Co ×3; neighbours 5 P at 2.24–2.54 Å, 9 Co at 2.60–3.11 Å, 1 Tb at 3.40 Å
P ×3; neighbours 7 Co at 2.24–2.31 Å, 3 Tb at 2.85–3.73 Å
P ×1; neighbours 9 Co at 2.14–2.54 Å
P ×3; neighbours 7 Co at 2.18–2.45 Å, 3 Tb at 2.82–3.73 Å
Volume 251.2 Å³ per formula unit, formation energy -16.94 eV per formula unit

### TbCo3P2
Space group Pmmn (No. 59), 36 atoms in the conventional cell
Cell: a = 3.689 Å, b = 10.510 Å, c = 12.189 Å
Tb ×2; neighbours 8 P at 2.85–3.69 Å, 10 Co at 2.87–3.18 Å, 4 Tb at 3.69–3.82 Å
Tb ×4; neighbours 7 P at 2.80–3.75 Å, 10 Co at 2.88–3.39 Å, 4 Tb at 3.69–3.82 Å
Co ×2; neighbours 5 P at 2.27–2.53 Å, 8 Co at 2.65–2.79 Å, 2 Tb at 3.39 Å
Co ×2; neighbours 3 P at 2.19–2.25 Å, 6 Tb at 2.87 Å
Co ×2; neighbours 4 P at 2.18–2.24 Å, 6 Co at 2.54–2.79 Å, 2 Tb at 3.03 Å
Co ×4; neighbours 4 P at 2.22–2.30 Å, 5 Co at 2.54–2.65 Å, 3 Tb at 3.02–3.07 Å
Co ×4; neighbours 4 P at 2.25–2.37 Å, 4 Co at 2.66–2.70 Å, 4 Tb at 3.00–3.18 Å
Co ×4; neighbours 4 P at 2.26–2.34 Å, 5 Co at 2.54–2.75 Å, 3 Tb at 2.96–3.11 Å
P ×2; neighbours 5 Co at 2.19–2.24 Å, 4 Tb at 2.87 Å
P ×2; neighbours 7 Co at 2.27–2.37 Å, 4 Tb at 2.85–3.75 Å
P ×4; neighbours 5 Co at 2.25–2.31 Å, 5 Tb at 2.85–3.69 Å
P ×4; neighbours 7 Co at 2.18–2.53 Å, 2 Tb at 2.80 Å
Volume 78.8 Å³ per formula unit, formation energy -5.77 eV per formula unit

### TiCoP
Space group Pnma (No. 62), 12 atoms in the conventional cell
Cell: a = 6.019 Å, b = 3.540 Å, c = 6.841 Å
Ti ×4; neighbours 5 P at 2.51–2.57 Å, 6 Co at 2.70–2.84 Å, 6 Ti at 3.02–3.54 Å
Co ×4; neighbours 4 P at 2.25–2.29 Å, 2 Co at 2.59 Å, 6 Ti at 2.70–2.84 Å
P ×4; neighbours 4 Co at 2.25–2.29 Å, 5 Ti at 2.51–2.57 Å
Volume 36.4 Å³ per formula unit, formation energy -3.48 eV per formula unit